Relaxed crystal structures (computed, from a machine-learned potential, ±0.05 eV/atom)

TlMo3Se3
Space group P6_3/m (No. 176), 14 atoms in the conventional cell
Cell: a = 8.874 Å, c = 4.483 Å
Tl ×2 at 0.3333 0.6667 0.7500
Mo ×6 at 0.9668 0.8133 0.2500
Se ×6 at 0.9332 0.6318 0.7500
Volume 152.8 Å³ per formula unit, formation energy -0.522 eV/atom

---

Ca8Mn5Ti3O23
Space group P1 (No. 1), 156 atoms in the conventional cell
Cell: a = 10.649 Å, b = 10.701 Å, c = 15.159 Å, α = 90.05 °, β = 90.10 °, γ = 90.60 °
Ca: neighbours 8 to 12 O at 2.23–3.15 Å
Ti: neighbours 4 to 6 O at 1.76–2.28 Å
Mn: neighbours 4 to 6 O at 1.82–2.19 Å
O: neighbours 0 to 2 Ti at 1.76–2.28 Å, 2 to 4 Ca at 2.23–3.15 Å, 0 to 2 Mn at 1.82–2.19 Å
Volume 431.8 Å³ per formula unit, formation energy -2.887 eV/atom

---

Pb6LaClO7
Space group C2/m (No. 12), 60 atoms in the conventional cell
Cell: a = 18.269 Å, b = 8.076 Å, c = 9.340 Å, β = 118.32 °
La ×4 at 0.7500 0.2500 0.5000
Pb ×4 at 0.7991 0.0000 0.2198
Pb ×8 at 0.6273 0.2625 0.0476
Pb ×4 at 0.9518 0.0000 0.6781
Pb ×4 at 0.5566 0.0000 0.2632
Pb ×4 at 0.6561 0.0000 0.7213
Cl ×4 at 0.0000 0.7245 0.5000
O ×8 at 0.7428 0.7822 0.7699
O ×4 at 0.6671 0.0000 0.4946
O ×4 at 0.8469 0.5000 0.8718
O ×8 at 0.6040 0.7211 0.2540
O ×4 at 0.6769 0.5000 0.5309
Volume 303.3 Å³ per formula unit, formation energy -1.611 eV/atom

---

GdNSe2O11
Space group P-1 (No. 2), 30 atoms in the conventional cell
Cell: a = 5.080 Å, b = 6.507 Å, c = 15.159 Å, α = 87.54 °, β = 81.27 °, γ = 75.34 °
Gd ×2 at 0.8191 0.3112 0.3577
Se ×2 at 0.8415 0.2668 0.6042
Se ×2 at 0.3920 0.1318 0.1968
N ×2 at 0.3912 0.5349 0.8750
O ×2 at 0.1070 0.3203 0.2279
O ×2 at 0.2926 0.4665 0.9387
O ×2 at 0.8980 0.6263 0.4051
O ×2 at 0.3248 0.2486 0.4007
O ×2 at 0.0145 0.7783 0.1526
O ×2 at 0.6002 0.1443 0.2704
O ×2 at 0.0727 0.8527 0.0800
O ×2 at 0.7707 0.2280 0.5058
O ×2 at 0.5740 0.4244 0.6618
O ×2 at 0.5449 0.2552 0.1016
O ×2 at 0.9105 0.0414 0.6571
Volume 239.6 Å³ per formula unit, formation energy -0.894 eV/atom

---

MgSO3
Space group P2_1/c (No. 14), 40 atoms in the conventional cell
Cell: a = 5.252 Å, b = 11.879 Å, c = 7.985 Å, β = 100.59 °
Mg ×4 at 0.8384 0.4232 0.1176
Mg ×4 at 0.6060 0.7545 0.1572
S ×4 at 0.9909 0.1765 0.0082
S ×4 at 0.4231 0.5189 0.2583
O ×4 at 0.7761 0.2663 0.9926
O ×4 at 0.2435 0.2400 0.0771
O ×4 at 0.1729 0.5133 0.1273
O ×4 at 0.9614 0.8405 0.1736
O ×4 at 0.4581 0.9010 0.2372
O ×4 at 0.6082 0.5802 0.1600
Volume 61.2 Å³ per formula unit, formation energy -2.135 eV/atom

---

LiNd2Ru
Space group Fm-3m (No. 225), 16 atoms in the conventional cell
Cell: a = 7.068 Å
Li ×4 at 0.5000 0.5000 0.5000
Nd ×8 at 0.2500 0.2500 0.2500
Ru ×4 at 0.0000 0.0000 0.0000
Volume 88.3 Å³ per formula unit, formation energy -0.126 eV/atom

---

V2Mn3CoGa2
Space group R3m (No. 160), 24 atoms in the conventional cell
Cell: a = 4.097 Å, c = 20.100 Å
Mn ×3 at 0.3333 0.6667 0.1673
Mn ×3 at 0.0000 0.0000 0.2492
Mn ×3 at 0.6667 0.3333 0.0833
V ×3 at 0.6667 0.3333 0.2075
V ×3 at 0.3333 0.6667 0.0434
Ga ×3 at 0.3333 0.6667 0.2930
Ga ×3 at 0.0000 0.0000 0.1234
Co ×3 at 0.6667 0.3333 0.3330
Volume 97.4 Å³ per formula unit, formation energy -0.260 eV/atom

---

AgFeBr4
Space group P2_1/c (No. 14), 24 atoms in the conventional cell
Cell: a = 7.450 Å, b = 6.769 Å, c = 13.643 Å, β = 92.44 °
Fe ×4 at 0.7865 0.6867 0.0980
Ag ×4 at 0.6593 0.9940 0.3668
Br ×4 at 0.0490 0.7049 0.1962
Br ×4 at 0.5522 0.8488 0.1785
Br ×4 at 0.8203 0.6621 0.4461
Br ×4 at 0.6956 0.3560 0.0715
Volume 171.8 Å³ per formula unit, formation energy -0.598 eV/atom